# Crystal structure (computed, ±3 kJ/mol per atom)

Mn3Cr3Nb2O16
Space group P1 (No. 1), 24 atoms in the conventional cell
Cell: a = 5.726 Å, b = 5.753 Å, c = 9.137 Å, α = 89.01 °, β = 89.84 °, γ = 60.56 °
Mn ×1 at 0.8321 0.3477 0.7890
Mn ×1 at 0.1699 0.1631 0.2845
Mn ×1 at 0.6627 0.1618 0.2843
Nb ×1 at 0.6682 0.6526 0.5012
Nb ×1 at 0.3275 0.3464 0.0026
Cr ×1 at 0.3375 0.8382 0.7911
Cr ×1 at 0.8156 0.8511 0.7750
Cr ×1 at 0.1688 0.6572 0.2875
O ×1 at 0.3335 0.8310 0.4032
O ×1 at 0.5267 0.9636 0.6597
O ×1 at 0.6830 0.6665 0.8939
O ×1 at 0.9905 0.0143 0.6920
O ×1 at 0.9957 0.0042 0.1872
O ×1 at 0.8302 0.8300 0.4013
O ×1 at 0.5263 0.5195 0.6692
O ×1 at 0.9616 0.5226 0.6646
O ×1 at 0.1591 0.6737 0.9037
O ×1 at 0.8362 0.3231 0.3994
O ×1 at 0.0408 0.4660 0.1659
O ×1 at 0.4901 0.4670 0.1655
O ×1 at 0.3416 0.3133 0.3928
O ×1 at 0.1643 0.1728 0.9022
O ×1 at 0.4807 0.0327 0.1690
O ×1 at 0.6601 0.1766 0.8987
Volume 262.1 Å³ per formula unit, formation energy -5052 kJ/mol

# Crystal structure (±0.05 eV per atom)

NbCrCo
Space group F-43m (No. 216), 12 atoms in the conventional cell
Cell: a = 5.815 Å
Nb ×4; neighbours 4 Co at 2.52 Å, 4 Cr at 2.52 Å
Cr ×4; neighbours 4 Nb at 2.52 Å, 6 Co at 2.91 Å
Co ×4; neighbours 4 Nb at 2.52 Å, 6 Cr at 2.91 Å
Volume 49.2 Å³ per formula unit, formation energy 2.69 eV per formula unit

# MgCrNbO4 polymorphs (±1.1 kcal/mol)

A) Amm2, 82.8 Å³ per formula unit, relative energy 18.7 kcal/mol; a = 2.940 Å, b = 6.490 Å, c = 8.676 Å
   Mg (0.000, 0.500, 0.194): 4 O at 1.94–2.05 Å
   Nb (0.000, 0.500, 0.526): 6 O at 1.99–2.19 Å
   Cr (0.500, 0.500, 0.930): 5 O at 2.05–2.08 Å
   O (0.000, 0.306, 0.008): 1 Nb at 1.99 Å, 1 Mg at 2.05 Å, 2 Cr at 2.05 Å
   O (0.500, 0.500, 0.339): 2 Mg at 1.94 Å, 2 Nb at 2.19 Å
   O (0.500, 0.500, 0.690): 2 Nb at 2.04 Å, 1 Cr at 2.08 Å

B) Imm2, 77.3 Å³ per formula unit, relative energy 0.0 kcal/mol; a = 3.943 Å, b = 4.090 Å, c = 9.590 Å
   Mg (0.000, 0.000, 0.183): 6 O at 2.01–2.24 Å
   Nb (0.500, 0.000, 0.448): 6 O at 1.99–2.15 Å
   Cr (0.500, 0.500, 0.237): 5 O at 2.05–2.21 Å
   O (0.000, 0.000, 0.967): 2 Nb at 2.05 Å, 1 Mg at 2.08 Å, 1 Cr at 2.21 Å
   O (0.500, 0.000, 0.224): 2 Mg at 2.01 Å, 2 Cr at 2.05 Å, 1 Nb at 2.15 Å
   O (0.000, 0.000, 0.417): 2 Nb at 1.99 Å, 1 Mg at 2.24 Å
   O (0.000, 0.500, 0.168): 2 Mg at 2.05 Å, 2 Cr at 2.08 Å, 1 Nb at 2.11 Å

C) P-1, 84.2 Å³ per formula unit, relative energy 8.7 kcal/mol; a = 3.029 Å, b = 5.499 Å, c = 5.759 Å, α = 61.5 °, β = 86.9 °, γ = 88.0 °
   Mg (0.000, 0.000, 0.000): 6 O at 2.05–2.18 Å
   Nb (0.500, 0.500, 0.000): 6 O at 1.94–2.15 Å
   Cr (0.000, 0.500, 0.500): 4 O at 2.06–2.08 Å
   O (0.491, 0.290, 0.766): 2 Cr at 2.06–2.08 Å, 2 Mg at 2.11–2.18 Å, 1 Nb at 2.15 Å
   O (0.967, 0.238, 0.186): 2 Nb at 1.94–2.08 Å, 1 Mg at 2.05 Å

# NbCr2 polymorphs (±7 meV/atom)

1) P6_3/mmc, 42.3 Å³ per formula unit, energy above the lowest 7 meV/atom
   Nb: 12 Cr at 2.86–2.90 Å, 4 Nb at 3.01–3.05 Å
   Nb: 12 Cr at 2.89 Å, 4 Nb at 3.01 Å
   Cr: 6 Cr at 2.45–2.49 Å, 6 Nb at 2.88 Å
   Cr: 6 Cr at 2.45 Å, 6 Nb at 2.89 Å
   Cr: 6 Cr at 2.42–2.51 Å, 6 Nb at 2.86–2.89 Å

2) I-4m2, 43.3 Å³ per formula unit, energy above the lowest 235 meV/atom
   Nb: 10 Cr at 2.69–3.03 Å, 5 Nb at 3.04–3.53 Å
   Nb: 8 Cr at 2.63–2.83 Å, 6 Nb at 3.02–3.16 Å
   Nb: 10 Cr at 2.71–2.96 Å, 5 Nb at 3.02–4.07 Å
   Cr: 8 Cr at 2.40–2.78 Å, 4 Nb at 2.79–3.03 Å
   Cr: 8 Cr at 2.41–2.78 Å, 4 Nb at 2.63–3.02 Å
   Cr: 8 Cr at 2.40–2.67 Å, 4 Nb at 2.69–2.83 Å
   Cr: 8 Cr at 2.61–3.23 Å, 6 Nb at 2.83–2.96 Å

3) P6_3/mmc, 42.4 Å³ per formula unit, energy above the lowest 14 meV/atom
   Nb: 12 Cr at 2.86–2.90 Å, 4 Nb at 3.00–3.06 Å
   Cr: 6 Cr at 2.48 Å, 6 Nb at 2.89 Å
   Cr: 6 Cr at 2.42–2.51 Å, 6 Nb at 2.86–2.90 Å

4) Fd-3m, 42.3 Å³ per formula unit, energy above the lowest 0 meV/atom
   Nb: 12 Cr at 2.89 Å, 4 Nb at 3.02 Å
   Cr: 6 Cr at 2.46 Å, 6 Nb at 2.89 Å

# Crystal structures (±0.05 eV per atom)

CrTi3Nb2P6O24
Space group P1 (No. 1), 36 atoms in the conventional cell
Cell: a = 8.380 Å, b = 8.407 Å, c = 8.446 Å, α = 62.00 °, β = 62.05 °, γ = 62.12 °
Ti ×1 at 0.8616 0.8620 0.8590; neighbours 6 O at 1.97–2.05 Å, 1 Nb at 2.73 Å
Ti ×1 at 0.6413 0.6435 0.6440; neighbours 6 O at 1.95–2.09 Å
Ti ×1 at 0.3630 0.3602 0.3599; neighbours 6 O at 1.96–2.06 Å, 1 Nb at 2.79 Å
Nb ×1 at 0.9952 0.9948 0.9963; neighbours 6 O at 2.13–2.23 Å, 1 Ti at 2.73 Å
Nb ×1 at 0.4982 0.4980 0.4990; neighbours 6 O at 2.13–2.20 Å, 1 Ti at 2.79 Å
Cr ×1 at 0.1407 0.1410 0.1428; neighbours 6 O at 1.91–2.02 Å
P ×1 at 0.9594 0.2545 0.5322; neighbours 4 O at 1.50–1.57 Å
P ×1 at 0.5346 0.9607 0.2547; neighbours 4 O at 1.49–1.57 Å
P ×1 at 0.7584 0.4538 0.0379; neighbours 4 O at 1.50–1.56 Å
P ×1 at 0.4529 0.0390 0.7585; neighbours 4 O at 1.50–1.56 Å
P ×1 at 0.0408 0.7583 0.4556; neighbours 4 O at 1.50–1.57 Å
P ×1 at 0.2545 0.5340 0.9619; neighbours 4 O at 1.50–1.57 Å
O ×1 at 0.8887 0.6865 0.4919; neighbours 1 P at 1.50 Å, 1 Ti at 1.96 Å
O ×1 at 0.6881 0.4870 0.8869; neighbours 1 P at 1.51 Å, 1 Ti at 1.96 Å
O ×1 at 0.9396 0.0990 0.7301; neighbours 1 P at 1.56 Å, 1 Ti at 2.02 Å, 1 Nb at 2.19 Å
O ×1 at 0.4863 0.8876 0.6887; neighbours 1 P at 1.50 Å, 1 Ti at 1.95 Å
O ×1 at 0.9950 0.1874 0.3793; neighbours 1 P at 1.50 Å, 1 Cr at 1.91 Å
O ×1 at 0.7582 0.4094 0.5521; neighbours 1 P at 1.57 Å, 1 Ti at 2.09 Å, 1 Nb at 2.14 Å
O ×1 at 0.7336 0.9429 0.0957; neighbours 1 P at 1.57 Å, 1 Ti at 2.05 Å, 1 Nb at 2.13 Å
O ×1 at 0.5549 0.7619 0.4079; neighbours 1 P at 1.55 Å, 1 Ti at 2.07 Å, 1 Nb at 2.19 Å
O ×1 at 0.8286 0.6083 0.9968; neighbours 1 P at 1.50 Å, 1 Ti at 1.97 Å
O ×1 at 0.4067 0.5554 0.7629; neighbours 1 P at 1.55 Å, 1 Ti at 2.06 Å, 1 Nb at 2.20 Å
O ×1 at 0.9125 0.2529 0.0577; neighbours 1 P at 1.56 Å, 1 Cr at 2.01 Å, 1 Nb at 2.18 Å
O ×1 at 0.6076 0.9993 0.8275; neighbours 1 P at 1.50 Å, 1 Ti at 1.97 Å
O ×1 at 0.3805 0.9994 0.1865; neighbours 1 P at 1.49 Å, 1 Cr at 1.91 Å
O ×1 at 0.0966 0.7340 0.9427; neighbours 1 P at 1.57 Å, 1 Ti at 2.04 Å, 1 Nb at 2.14 Å
O ×1 at 0.6024 0.4376 0.2355; neighbours 1 P at 1.56 Å, 1 Ti at 2.04 Å, 1 Nb at 2.19 Å
O ×1 at 0.1851 0.3805 0.0005; neighbours 1 P at 1.50 Å, 1 Cr at 1.91 Å
O ×1 at 0.4375 0.2365 0.6014; neighbours 1 P at 1.56 Å, 1 Ti at 2.06 Å, 1 Nb at 2.17 Å
O ×1 at 0.2530 0.0574 0.9136; neighbours 1 P at 1.56 Å, 1 Cr at 2.02 Å, 1 Nb at 2.18 Å
O ×1 at 0.2406 0.5998 0.4400; neighbours 1 P at 1.57 Å, 1 Ti at 2.06 Å, 1 Nb at 2.13 Å
O ×1 at 0.0036 0.8263 0.6091; neighbours 1 P at 1.50 Å, 1 Ti at 1.97 Å
O ×1 at 0.5048 0.1109 0.3238; neighbours 1 P at 1.50 Å, 1 Ti at 1.96 Å
O ×1 at 0.0607 0.9109 0.2572; neighbours 1 P at 1.55 Å, 1 Cr at 1.99 Å, 1 Nb at 2.23 Å
O ×1 at 0.3243 0.5034 0.1118; neighbours 1 P at 1.50 Å, 1 Ti at 1.96 Å
O ×1 at 0.1105 0.3260 0.4985; neighbours 1 P at 1.50 Å, 1 Ti at 1.97 Å
Volume 440.1 Å³ per formula unit, formation energy -94.71 eV per formula unit

---

ZnSbF5
Space group P2_1/c (No. 14), 28 atoms in the conventional cell
Cell: a = 5.573 Å, b = 9.998 Å, c = 8.097 Å, β = 121.32 °
Zn ×4 at 0.0379 0.0230 0.8130; neighbours 6 F at 1.98–2.17 Å
Sb ×4 at 0.4497 0.7775 0.6700; neighbours 5 F at 1.97–2.28 Å
F ×4 at 0.2168 0.9360 0.6844; neighbours 1 Zn at 1.98 Å, 1 Sb at 2.09 Å
F ×4 at 0.1375 0.6049 0.5386; neighbours 2 Zn at 2.06–2.07 Å, 1 Sb at 2.28 Å
F ×4 at 0.3104 0.4171 0.8506; neighbours 1 Zn at 1.99 Å, 1 Sb at 2.00 Å
F ×4 at 0.3482 0.1534 0.9416; neighbours 1 Zn at 1.98 Å, 1 Sb at 2.16 Å
F ×4 at 0.1988 0.6792 0.8938; neighbours 1 Sb at 1.97 Å, 1 Zn at 2.17 Å
Volume 96.4 Å³ per formula unit, formation energy -17.38 eV per formula unit

---

Yb2IrZn
Space group Fm-3m (No. 225), 16 atoms in the conventional cell
Cell: a = 6.820 Å
Yb ×8 at 0.2500 0.7500 0.2500; neighbours 4 Ir at 2.95 Å, 4 Zn at 2.95 Å, 6 Yb at 3.41 Å
Zn ×4 at 0.0000 0.5000 0.0000; neighbours 8 Yb at 2.95 Å
Ir ×4 at 0.0000 0.0000 0.0000; neighbours 8 Yb at 2.95 Å
Volume 79.3 Å³ per formula unit, formation energy -1.43 eV per formula unit

---

Li4Co3WO8
Space group R-3m (No. 166), 48 atoms in the conventional cell
Cell: a = 5.960 Å, c = 14.341 Å
Li ×3 at 0.6667 0.3333 0.8333; neighbours 6 O at 2.26 Å
Li ×9 at 0.1667 0.3333 0.8333; neighbours 6 O at 2.07–2.19 Å
Co ×9 at 0.8333 0.6667 0.6667; neighbours 6 O at 2.01–2.13 Å
W ×3 at 0.3333 0.6667 0.6667; neighbours 6 O at 1.93 Å
O ×6 at 0.6667 0.3333 0.0722; neighbours 3 Co at 2.01 Å, 3 Li at 2.19 Å
O ×18 at 0.4848 0.9696 0.7461; neighbours 1 W at 1.93 Å, 3 Li at 2.07–2.26 Å, 2 Co at 2.13 Å
Volume 147.1 Å³ per formula unit, formation energy -30.40 eV per formula unit

---

Cu3Y8Si3Se21
Space group P2_1 (No. 4), 70 atoms in the conventional cell
Cell: a = 9.918 Å, b = 18.474 Å, c = 10.022 Å, β = 118.21 °
Y ×2 at 0.1286 0.6990 0.7725; neighbours 8 Se at 2.85–3.38 Å
Y ×2 at 0.1335 0.3766 0.7843; neighbours 8 Se at 2.83–3.81 Å
Y ×2 at 0.1235 0.0293 0.7889; neighbours 8 Se at 2.82–3.53 Å
Y ×2 at 0.6402 0.6909 0.3566; neighbours 8 Se at 2.85–3.38 Å
Y ×2 at 0.6495 0.3664 0.3725; neighbours 8 Se at 2.83–3.44 Å
Y ×2 at 0.6526 0.0379 0.3840; neighbours 7 Se at 2.85–2.98 Å
Y ×2 at 0.2760 0.8627 0.1320; neighbours 8 Se at 2.82–3.18 Å
Y ×2 at 0.2823 0.2017 0.1424; neighbours 8 Se at 2.80–3.78 Å
Cu ×2 at 0.4974 0.6440 0.9789; neighbours 4 Se at 2.39–3.08 Å
Cu ×2 at 0.5241 0.2865 0.9986; neighbours 5 Se at 2.37–3.12 Å
Cu ×2 at 0.5318 0.9949 0.9718; neighbours 4 Se at 2.29–3.03 Å
Si ×2 at 0.1550 0.7246 0.3258; neighbours 4 Se at 2.23–2.30 Å
Si ×2 at 0.1729 0.3925 0.3276; neighbours 4 Se at 2.25–2.28 Å
Si ×2 at 0.1637 0.0624 0.3267; neighbours 4 Se at 2.25–2.28 Å
Se ×2 at 0.7593 0.6720 0.1488; neighbours 1 Cu at 2.39 Å, 3 Y at 2.80–2.86 Å
Se ×2 at 0.7697 0.3451 0.1657; neighbours 1 Cu at 2.46 Å, 4 Y at 2.82–3.53 Å
Se ×2 at 0.7649 0.0230 0.1707; neighbours 1 Cu at 2.29 Å, 3 Y at 2.85–3.38 Å
Se ×2 at 0.5866 0.9357 0.5605; neighbours 1 Si at 2.25 Å, 2 Y at 2.87–3.01 Å
Se ×2 at 0.5978 0.6095 0.5798; neighbours 1 Si at 2.27 Å, 3 Y at 2.89–2.99 Å
Se ×2 at 0.6087 0.2761 0.5878; neighbours 1 Si at 2.29 Å, 3 Y at 2.90–3.19 Å
Se ×2 at 0.3886 0.6858 0.7229; neighbours 2 Cu at 2.39–3.12 Å, 4 Y at 2.86–3.44 Å
Se ×2 at 0.3883 0.3369 0.7459; neighbours 1 Cu at 2.42 Å, 3 Y at 2.83–2.99 Å
Se ×2 at 0.3665 0.0125 0.7206; neighbours 1 Cu at 2.29 Å, 3 Y at 2.82–3.38 Å
Se ×2 at 0.9245 0.9429 0.5283; neighbours 1 Si at 2.28 Å, 3 Y at 2.90–3.15 Å
Se ×2 at 0.9310 0.6099 0.5250; neighbours 1 Si at 2.28 Å, 3 Y at 2.85–3.29 Å
Se ×2 at 0.9406 0.2799 0.5338; neighbours 1 Si at 2.28 Å, 3 Y at 2.94–3.18 Å
Se ×2 at 0.8234 0.7692 0.6606; neighbours 1 Si at 2.28 Å, 3 Y at 2.92–3.07 Å
Se ×2 at 0.8283 0.4394 0.6723; neighbours 1 Si at 2.27 Å, 3 Y at 2.93–2.99 Å
Se ×2 at 0.8289 0.1042 0.6827; neighbours 1 Si at 2.23 Å, 2 Y at 2.93 Å
Se ×2 at 0.0155 0.7782 0.0931; neighbours 1 Si at 2.30 Å, 3 Y at 2.88–3.12 Å
Se ×2 at 0.0358 0.4390 0.0912; neighbours 1 Si at 2.27 Å, 3 Y at 2.92–3.81 Å
Se ×2 at 0.0289 0.1095 0.0932; neighbours 1 Si at 2.25 Å, 2 Y at 2.88–2.99 Å
Se ×2 at 0.3479 0.6997 0.0858; neighbours 2 Cu at 2.43 Å, 3 Y at 2.85–3.18 Å
Se ×2 at 0.3739 0.3476 0.0895; neighbours 2 Cu at 2.37–3.03 Å, 3 Y at 2.88–2.97 Å
Se ×2 at 0.3746 0.0074 0.0978; neighbours 2 Cu at 2.44–3.08 Å, 4 Y at 2.92–3.78 Å
Volume 809.1 Å³ per formula unit, formation energy -48.76 eV per formula unit

---

KLaZrVO6
Space group F-43m (No. 216), 40 atoms in the conventional cell
Cell: a = 7.935 Å
K ×4 at 0.0000 0.5000 0.5000; neighbours 12 O at 2.81 Å
La ×4 at 0.0000 0.5000 0.0000; neighbours 12 O at 2.81 Å
Zr ×4 at 0.2500 0.7500 0.2500; neighbours 6 O at 2.06 Å
V ×4 at 0.7500 0.2500 0.7500; neighbours 6 O at 1.91 Å
O ×24 at 0.0091 0.7500 0.7500; neighbours 1 V at 1.91 Å, 1 Zr at 2.06 Å, 2 K at 2.81 Å, 2 La at 2.81 Å
Volume 124.9 Å³ per formula unit, formation energy -31.12 eV per formula unit

---

CoPO4
Space group P2_1/c (No. 14), 48 atoms in the conventional cell
Cell: a = 6.213 Å, b = 9.155 Å, c = 9.989 Å, β = 96.13 °
Co ×4 at 0.6064 0.0548 0.2536; neighbours 5 O at 1.86–2.12 Å
Co ×4 at 0.8702 0.6287 0.5537; neighbours 6 O at 1.80–2.12 Å
P ×4 at 0.6298 0.3155 0.4743; neighbours 4 O at 1.51–1.55 Å
P ×4 at 0.8776 0.5965 0.2448; neighbours 4 O at 1.51–1.57 Å
O ×4 at 0.5940 0.2015 0.1232; neighbours 1 P at 1.54 Å, 1 Co at 1.87 Å
O ×4 at 0.5712 0.8913 0.1019; neighbours 1 P at 1.55 Å, 2 Co at 1.98–2.12 Å
O ×4 at 0.6692 0.1685 0.4136; neighbours 1 P at 1.51 Å, 1 Co at 1.91 Å
O ×4 at 0.6711 0.5046 0.2104; neighbours 1 P at 1.54 Å, 1 Co at 1.86 Å
O ×4 at 0.8227 0.4209 0.4661; neighbours 1 P at 1.55 Å, 2 Co at 1.99–2.10 Å
O ×4 at 0.8565 0.6920 0.3661; neighbours 1 P at 1.51 Å, 1 Co at 1.95 Å
O ×4 at 0.9171 0.9960 0.2332; neighbours 1 P at 1.57 Å, 2 Co at 2.04–2.12 Å
O ×4 at 0.9082 0.6903 0.1216; neighbours 1 P at 1.53 Å, 1 Co at 1.80 Å
Volume 70.6 Å³ per formula unit, formation energy -11.28 eV per formula unit

---

NaYAlPS2O12
Space group P1 (No. 1), 108 atoms in the conventional cell
Cell: a = 8.328 Å, b = 8.331 Å, c = 22.786 Å, α = 89.72 °, β = 88.98 °, γ = 60.47 °
Na: neighbours 5 to 6 O at 2.25–2.98 Å
Y: neighbours 6 to 7 O at 2.09–2.70 Å
Al: neighbours 6 O at 1.78–2.03 Å
P: neighbours 4 O at 1.51–1.55 Å
S: neighbours 4 O at 1.45–1.49 Å
O: neighbours 0 to 1 P at 1.51–1.55 Å, 0 to 1 Al at 1.78–2.03 Å, 0 to 1 S at 1.45–1.49 Å, 0 to 2 Y at 2.09–2.70 Å, 0 to 1 Na at 2.25–2.98 Å
Volume 229.2 Å³ per formula unit, formation energy -45.56 eV per formula unit